## Crystal structure (computed, from a machine-learned potential, ±0.05 eV/atom)

### La3InB
Space group Pm-3m (No. 221), 5 atoms in the conventional cell
Cell: a = 5.311 Å
La ×3; neighbours 2 B at 2.66 Å, 8 La at 3.76 Å, 4 In at 3.76 Å
In ×1; neighbours 12 La at 3.76 Å
B ×1; neighbours 6 La at 2.66 Å
Volume 149.8 Å³ per formula unit, formation energy -0.172 eV/atom

* * *

## Crystal structures (±3 kJ/mol per atom)

### MgSm2S4
Space group Fd-3m (No. 227), 56 atoms in the conventional cell
Cell: a = 11.248 Å
Sm ×16; neighbours 6 S at 2.78 Å
Mg ×8; neighbours 4 S at 2.50 Å
S ×32; neighbours 1 Mg at 2.50 Å, 3 Sm at 2.78 Å
Volume 177.9 Å³ per formula unit, formation energy -1431 kJ/mol

---

### Na2LiScF6
Space group Fm-3m (No. 225), 40 atoms in the conventional cell
Cell: a = 7.872 Å
Na ×8; neighbours 12 F at 2.78 Å
Li ×4; neighbours 6 F at 1.95 Å
Sc ×4; neighbours 6 F at 1.98 Å
F ×24; neighbours 1 Li at 1.95 Å, 1 Sc at 1.98 Å, 4 Na at 2.78 Å
Volume 122.0 Å³ per formula unit, formation energy -3374 kJ/mol